## Relaxed crystal structures (calculated, ±5 kJ/mol per atom)

### Li2Sr3
Space group P4_2/mnm (No. 136), 20 atoms in the conventional cell
Cell: a = 9.719 Å, c = 8.709 Å
Sr ×4; neighbours 6 Li at 3.62–3.78 Å, 9 Sr at 4.12–4.48 Å
Sr ×4; neighbours 6 Li at 3.66 Å, 8 Sr at 4.10–4.48 Å
Sr ×4; neighbours 4 Li at 3.96 Å, 10 Sr at 4.10–4.35 Å
Li ×8; neighbours 1 Li at 3.12 Å, 8 Sr at 3.62–3.96 Å
Volume 205.6 Å³ per formula unit, formation energy -4 kJ/mol

### LiSr3
Space group Immm (No. 71), 8 atoms in the conventional cell
Cell: a = 4.375 Å, b = 6.602 Å, c = 13.003 Å
Sr ×4; neighbours 2 Li at 3.57 Å, 10 Sr at 4.05–4.38 Å
Sr ×2; neighbours 4 Li at 3.96 Å, 10 Sr at 4.28–4.38 Å
Li ×2; neighbours 8 Sr at 3.57–3.96 Å
Volume 187.8 Å³ per formula unit, formation energy 13 kJ/mol

### LiSr2Tl
Space group Fm-3m (No. 225), 16 atoms in the conventional cell
Cell: a = 8.092 Å
Sr ×8; neighbours 4 Li at 3.50 Å, 4 Tl at 3.50 Å, 6 Sr at 4.05 Å
Li ×4; neighbours 8 Sr at 3.50 Å
Tl ×4; neighbours 8 Sr at 3.50 Å
Volume 132.5 Å³ per formula unit, formation energy -117 kJ/mol
Same arrangement of atoms: BeFe2Si, Dy2AgAu, NaCa2In, Sr2ZnGa

### LiTaW2
Space group Fm-3m (No. 225), 16 atoms in the conventional cell
Cell: a = 6.296 Å
Li ×4; neighbours 8 W at 2.73 Å, 6 Ta at 3.15 Å
Ta ×4; neighbours 8 W at 2.73 Å, 6 Li at 3.15 Å
W ×8; neighbours 4 Ta at 2.73 Å, 4 Li at 2.73 Å, 6 W at 3.15 Å
Volume 62.4 Å³ per formula unit, formation energy 245 kJ/mol
Same arrangement of atoms: YTmRh2, OsIrAl2, Sc2MnGe, TiVRe2